## Mixtures of solids and their lowest-energy products at 0 K (computed, from a machine-learned potential)

WTe2 + PtTe2: no products of lower energy found
MgO + Hg: no products of lower energy found
Sb2Te3 + HfTe2: no products of lower energy found

---

2 Eu2S3 + SnS2 → 2 EuS2 + Eu2SnS4   -25 ± 30 kJ/mol
LiCl + Hg: no products of lower energy found
Rb2Te + Sm → 2 Rb + SmTe   -26 ± 15 kJ/mol
Nd2O3 + Re: no products of lower energy found